Relaxed crystal structures (calculated, machine-learned potential, ±0.05 eV/atom)

### Mg2Ni
Space group I4/mcm (No. 140), 12 atoms in the conventional cell
Cell: a = 6.189 Å, c = 5.337 Å
Mg ×8; neighbours 4 Ni at 2.64 Å, 11 Mg at 2.95–3.46 Å
Ni ×4; neighbours 8 Mg at 2.64 Å, 2 Ni at 2.67 Å
Volume 51.1 Å³ per formula unit, formation energy -0.140 eV/atom
Same arrangement of atoms: Sc2Co, Ta2Co, FeSn2, Mg2Cu

---

### CaH24N8Br2
Space group Pnma (No. 62), 140 atoms in the conventional cell
Cell: a = 12.007 Å, b = 7.392 Å, c = 15.709 Å
Ca ×4; neighbours 8 N at 2.55–2.75 Å
H ×8; neighbours 1 N at 1.02 Å
H ×8; neighbours 1 N at 1.02 Å
H ×8; neighbours 1 N at 1.02 Å
H ×8; neighbours 1 N at 1.02 Å
H ×8; neighbours 1 N at 1.02 Å
H ×8; neighbours 1 N at 1.02 Å
H ×8; neighbours 1 N at 1.02 Å
H ×8; neighbours 1 N at 1.02 Å
H ×8; neighbours 1 N at 1.02 Å
H ×8; neighbours 1 N at 1.02 Å
H ×4; neighbours 1 N at 1.02 Å
H ×8; neighbours 1 N at 1.02 Å
H ×4; neighbours 1 N at 1.02 Å
Br ×4
Br ×4
N ×8; neighbours 3 H at 1.02 Å, 1 Ca at 2.55 Å
N ×8; neighbours 3 H at 1.02 Å, 1 Ca at 2.60 Å
N ×8; neighbours 3 H at 1.02 Å, 1 Ca at 2.62 Å
N ×4; neighbours 3 H at 1.02 Å, 1 Ca at 2.66 Å
N ×4; neighbours 3 H at 1.02 Å, 1 Ca at 2.75 Å
Volume 348.6 Å³ per formula unit, formation energy -0.532 eV/atom